Relaxed crystal structures (computed, machine-learned potential, ±0.7 kcal/mol per atom)

ZnBi2O4
Space group P1 (No. 1), 14 atoms in the conventional cell
Cell: a = 5.937 Å, b = 6.188 Å, c = 6.915 Å, α = 80.67 °, β = 65.90 °, γ = 68.21 °
Zn ×1 at 0.1529 0.1685 0.8798
Zn ×1 at 0.6451 0.2100 0.8668
Bi ×1 at 0.0754 0.3247 0.3646
Bi ×1 at 0.6934 0.0065 0.3810
Bi ×1 at 0.5762 0.6731 0.0458
Bi ×1 at 0.2264 0.6714 0.7036
O ×1 at 0.6786 0.2489 0.5620
O ×1 at 0.2621 0.4178 0.9380
O ×1 at 0.2385 0.0831 0.5623
O ×1 at 0.5167 0.2538 0.1972
O ×1 at 0.8417 0.8715 0.9113
O ×1 at 0.8497 0.4215 0.8273
O ×1 at 0.0795 0.0733 0.1906
O ×1 at 0.4137 0.8260 0.8197
Volume 107.7 Å³ per formula unit, formation energy -211 kcal/mol

---

ZnBi2O5
Space group P1 (No. 1), 16 atoms in the conventional cell
Cell: a = 3.637 Å, b = 5.023 Å, c = 12.668 Å, α = 97.65 °, β = 97.65 °, γ = 90.37 °
Zn ×1 at 0.7769 0.1356 0.2416
Zn ×1 at 0.0441 0.7239 0.7555
Bi ×1 at 0.2187 0.6457 0.1252
Bi ×1 at 0.6002 0.3035 0.8853
Bi ×1 at 0.9663 0.1714 0.5997
Bi ×1 at 0.2979 0.6754 0.4063
O ×1 at 0.0469 0.1293 0.7689
O ×1 at 0.2867 0.9059 0.2703
O ×1 at 0.7108 0.8319 0.1053
O ×1 at 0.1375 0.5505 0.9579
O ×1 at 0.9020 0.0142 0.4421
O ×1 at 0.4714 0.9935 0.6114
O ×1 at 0.8043 0.4993 0.3116
O ×1 at 0.9697 0.5633 0.5981
O ×1 at 0.5596 0.6035 0.7911
O ×1 at 0.2354 0.2650 0.1447
Volume 113.6 Å³ per formula unit, formation energy -194 kcal/mol

---

ZnBi2O4
Space group Fd-3m (No. 227), 56 atoms in the conventional cell, origin choice 2
Cell: a = 9.514 Å
Zn ×8 at 0.6250 0.6250 0.6250
Bi ×16 at 0.2500 0.2500 0.0000
O ×32 at 0.2509 0.9991 0.9991
Volume 107.6 Å³ per formula unit, formation energy -174 kcal/mol

---

ZnBi2O4
Space group P1 (No. 1), 14 atoms in the conventional cell
Cell: a = 3.458 Å, b = 5.485 Å, c = 11.352 Å, α = 89.36 °, β = 87.70 °, γ = 71.70 °
Zn ×1 at 0.3469 0.7884 0.2490
Zn ×1 at 0.1311 0.2121 0.7486
Bi ×1 at 0.2080 0.7212 0.9164
Bi ×1 at 0.8879 0.2358 0.0945
Bi ×1 at 0.1147 0.7649 0.5947
Bi ×1 at 0.9198 0.2775 0.4162
O ×1 at 0.9216 0.4295 0.6020
O ×1 at 0.3690 0.5790 0.3931
O ×1 at 0.3592 0.5712 0.1012
O ×1 at 0.9537 0.4202 0.8942
O ×1 at 0.7371 0.9967 0.7461
O ×1 at 0.7380 0.0042 0.2461
O ×1 at 0.6674 0.9868 0.9990
O ×1 at 0.6456 0.0124 0.4989
Volume 102.1 Å³ per formula unit, formation energy -191 kcal/mol